# Crystal structures (calculated, ±5 kJ/mol per atom)

### FeSe2O6
Space group I2_12_12_1 (No. 24), 72 atoms in the conventional cell
Cell: a = 9.628 Å, b = 10.268 Å, c = 10.328 Å
Fe ×4 at 0.2500 0.7990 0.5000; neighbours 6 O at 1.83–1.89 Å
Fe ×4 at 0.5000 0.7500 0.9540; neighbours 6 O at 1.95–2.02 Å
Se ×8 at 0.7853 0.7666 0.8029; neighbours 3 O at 1.66–1.78 Å
Se ×8 at 0.5362 0.9399 0.4776; neighbours 3 O at 1.67–1.73 Å
O ×8 at 0.6148 0.6755 0.1006; neighbours 1 Se at 1.67 Å, 1 Fe at 2.02 Å
O ×8 at 0.6318 0.3038 0.6796; neighbours 1 Se at 1.66 Å, 1 Fe at 1.95 Å
O ×8 at 0.0928 0.4242 0.4513; neighbours 1 Se at 1.67 Å, 1 Fe at 2.00 Å
O ×8 at 0.3778 0.9233 0.5558; neighbours 1 Se at 1.73 Å, 1 Fe at 1.86 Å
O ×8 at 0.8657 0.8322 0.4309; neighbours 1 Se at 1.73 Å, 1 Fe at 1.89 Å
O ×8 at 0.1583 0.8036 0.6547; neighbours 1 Se at 1.78 Å, 1 Fe at 1.83 Å
Volume 127.6 Å³ per formula unit, formation energy -811 kJ/mol

### Hf6Pt7Al16
Space group Fm-3m (No. 225), 116 atoms in the conventional cell
Cell: a = 12.266 Å
Hf ×24 at 0.5000 0.5000 0.6826; neighbours 8 Al at 2.86–3.19 Å, 4 Hf at 3.17 Å, 4 Pt at 3.18 Å
Al ×32 at 0.1198 0.1198 0.8802; neighbours 4 Pt at 2.55–2.69 Å, 6 Al at 2.76–2.94 Å, 3 Hf at 3.19 Å
Al ×32 at 0.3356 0.3356 0.6644; neighbours 3 Pt at 2.50 Å, 6 Al at 2.76–2.97 Å, 3 Hf at 2.86 Å
Pt ×4 at 0.0000 0.0000 0.0000; neighbours 8 Al at 2.55 Å
Pt ×24 at 0.7500 0.2500 0.5000; neighbours 8 Al at 2.50–2.69 Å, 4 Hf at 3.18 Å
Volume 461.4 Å³ per formula unit, formation energy -2529 kJ/mol
Same arrangement of atoms: Mn6Ni16As7, Cr6Ni16Si7

### EuHfS3
Space group Pnma (No. 62), 20 atoms in the conventional cell
Cell: a = 7.058 Å, b = 9.641 Å, c = 6.610 Å
Eu ×4 at 0.0848 0.2500 0.4718; neighbours 8 S at 2.91–3.33 Å
Hf ×4 at 0.0000 0.0000 0.0000; neighbours 6 S at 2.51–2.54 Å
S ×4 at 0.9796 0.2500 0.8974; neighbours 2 Hf at 2.51 Å, 2 Eu at 2.91 Å
S ×8 at 0.1939 0.9487 0.6873; neighbours 2 Hf at 2.53 Å, 3 Eu at 2.94–3.33 Å
Volume 112.4 Å³ per formula unit, formation energy -1006 kJ/mol

### Ho6Ge11
Space group P1 (No. 1), 34 atoms in the conventional cell
Cell: a = 3.977 Å, b = 4.001 Å, c = 44.811 Å, α = 88.31 °, β = 88.39 °, γ = 89.84 °
Ho ×1 at 0.0238 0.1535 0.9540; neighbours 8 Ge at 2.87–3.01 Å, 8 Ho at 3.80–4.00 Å
Ho ×1 at 0.7131 0.2646 0.6172; neighbours 10 Ge at 2.90–3.05 Å, 6 Ho at 3.96–4.00 Å
Ho ×1 at 0.0268 0.2869 0.2819; neighbours 8 Ge at 2.88–3.01 Å, 8 Ho at 3.91–4.07 Å
Ho ×1 at 0.1809 0.7309 0.7191; neighbours 10 Ge at 2.89–3.04 Å, 6 Ho at 3.89–4.00 Å
Ho ×1 at 0.9985 0.7637 0.3600; neighbours 12 Ge at 3.06–3.53 Å, 8 Ho at 3.98–4.39 Å
Ho ×1 at 0.0039 0.6123 0.0284; neighbours 12 Ge at 2.96–3.81 Å, 7 Ho at 3.85–4.70 Å
Ho ×1 at 0.5597 0.1781 0.8809; neighbours 10 Ge at 2.89–3.58 Å, 8 Ho at 3.80–4.37 Å
Ho ×1 at 0.2312 0.2869 0.5404; neighbours 12 Ge at 3.01–3.80 Å, 8 Ho at 3.96–4.78 Å
Ho ×1 at 0.5907 0.3068 0.2047; neighbours 10 Ge at 2.99–3.36 Å, 8 Ho at 3.91–4.14 Å
Ho ×1 at 0.6751 0.7061 0.7946; neighbours 12 Ge at 2.94–3.67 Å, 8 Ho at 3.89–4.37 Å
Ho ×1 at 0.4457 0.7815 0.4463; neighbours 11 Ge at 2.99–3.41 Å, 8 Ho at 3.98–4.78 Å
Ho ×1 at 0.5731 0.8052 0.1251; neighbours 11 Ge at 2.92–3.58 Å, 7 Ho at 3.98–4.70 Å
Ge ×1 at 0.6763 0.2263 0.7331; neighbours 2 Ge at 2.58 Å, 6 Ho at 2.89–3.41 Å
Ge ×1 at 0.4806 0.2533 0.3879; neighbours 3 Ge at 2.49–2.54 Å, 6 Ho at 3.06–3.41 Å
Ge ×1 at 0.5042 0.0427 0.0599; neighbours 3 Ge at 2.51–2.58 Å, 5 Ho at 2.98–3.33 Å
Ge ×1 at 0.5205 0.6494 0.9666; neighbours 2 Ge at 2.61 Å, 6 Ho at 2.87–3.42 Å
Ge ×1 at 0.2181 0.7694 0.6018; neighbours 2 Ge at 2.56 Å, 6 Ho at 2.90–3.41 Å
Ge ×1 at 0.5234 0.7814 0.2954; neighbours 2 Ge at 2.59 Å, 6 Ho at 2.88–3.52 Å
Ge ×1 at 0.1641 0.2141 0.7699; neighbours 3 Ge at 2.48–2.58 Å, 6 Ho at 2.98–3.08 Å
Ge ×1 at 0.9633 0.2885 0.4221; neighbours 3 Ge at 2.50–2.59 Å, 6 Ho at 2.99–3.53 Å
Ge ×1 at 0.0053 0.2727 0.0881; neighbours 3 Ge at 2.51–2.65 Å, 6 Ho at 2.96–3.81 Å
Ge ×1 at 0.0891 0.6696 0.9070; neighbours 1 Ge at 2.47 Å, 6 Ho at 2.91–3.16 Å
Ge ×1 at 0.7313 0.7812 0.5656; neighbours 3 Ge at 2.50–2.57 Å, 6 Ho at 3.01–3.07 Å
Ge ×1 at 0.1021 0.8026 0.2356; neighbours 1 Ge at 2.45 Å, 6 Ho at 2.89–3.22 Å
Ge ×1 at 0.2194 0.1964 0.8249; neighbours 3 Ge at 2.48–2.50 Å, 6 Ho at 2.89–3.58 Å
Ge ×1 at 0.9175 0.2936 0.4798; neighbours 3 Ge at 2.53–2.59 Å, 6 Ho at 3.02–3.80 Å
Ge ×1 at 0.0740 0.3124 0.1466; neighbours 3 Ge at 2.50–2.65 Å, 6 Ho at 2.92–3.36 Å
Ge ×1 at 0.0044 0.6873 0.8526; neighbours 3 Ge at 2.47–2.50 Å, 6 Ho at 2.93–3.67 Å
Ge ×1 at 0.7088 0.7887 0.5099; neighbours 3 Ge at 2.50–2.55 Å, 5 Ho at 3.04–3.24 Å
Ge ×1 at 0.1016 0.8083 0.1809; neighbours 3 Ge at 2.45–2.55 Å, 6 Ho at 2.99–3.31 Å
Ge ×1 at 0.5088 0.1360 0.0043; neighbours 3 Ge at 2.51–2.62 Å, 6 Ho at 2.97–3.07 Å
Ge ×1 at 0.1966 0.2473 0.6685; neighbours 4 Ge at 2.81 Å, 4 Ho at 3.02–3.04 Å
Ge ×1 at 0.5094 0.2705 0.3321; neighbours 3 Ge at 2.49–2.59 Å, 6 Ho at 3.00–3.09 Å
Ge ×1 at 0.6959 0.7478 0.6677; neighbours 4 Ge at 2.81 Å, 4 Ho at 3.02–3.04 Å
Volume 356.2 Å³ per formula unit, formation energy -1031 kJ/mol

### V3P2O8
Space group P-1 (No. 2), 52 atoms in the conventional cell
Cell: a = 8.585 Å, b = 9.192 Å, c = 9.415 Å, α = 116.97 °, β = 92.46 °, γ = 113.23 °
V ×2 at 0.0046 0.2700 0.5307; neighbours 5 O at 2.05–2.19 Å
V ×2 at 0.0733 0.3478 0.8908; neighbours 6 O at 2.07–2.29 Å
V ×2 at 0.1178 0.1774 0.1479; neighbours 6 O at 2.07–2.51 Å
V ×2 at 0.4011 0.7997 0.3244; neighbours 6 O at 2.09–2.31 Å
V ×2 at 0.5196 0.8926 0.8263; neighbours 6 O at 2.08–2.39 Å
V ×2 at 0.3945 0.4758 0.7366; neighbours 6 O at 2.08–2.25 Å
P ×2 at 0.1735 0.6878 0.9314; neighbours 4 O at 1.50–1.57 Å
P ×2 at 0.2800 0.5630 0.4470; neighbours 4 O at 1.53–1.55 Å
P ×2 at 0.2341 0.0591 0.3953; neighbours 4 O at 1.52 Å
P ×2 at 0.3166 0.1707 0.8992; neighbours 4 O at 1.53–1.56 Å
O ×2 at 0.0715 0.8780 0.3467; neighbours 1 P at 1.53 Å, 2 V at 2.09 Å
O ×2 at 0.0036 0.7033 0.9242; neighbours 1 P at 1.52 Å, 2 V at 2.07 Å
O ×2 at 0.2235 0.7067 0.4607; neighbours 1 P at 1.53 Å, 2 V at 2.05–2.20 Å
O ×2 at 0.1897 0.6521 0.0780; neighbours 1 P at 1.57 Å, 3 V at 2.26–2.31 Å
O ×2 at 0.1566 0.5093 0.7773; neighbours 1 P at 1.57 Å, 3 V at 2.13–2.21 Å
O ×2 at 0.3271 0.8550 0.9507; neighbours 1 P at 1.50 Å, 2 V at 2.08–2.11 Å
O ×2 at 0.1205 0.3743 0.3846; neighbours 1 P at 1.54 Å, 2 V at 2.09–2.13 Å
O ×2 at 0.1286 0.0352 0.8818; neighbours 1 P at 1.55 Å, 2 V at 2.14–2.27 Å
O ×2 at 0.3944 0.6249 0.6125; neighbours 1 P at 1.53 Å, 2 V at 2.12–2.17 Å
O ×2 at 0.2202 0.2202 0.5337; neighbours 1 P at 1.52 Å, 2 V at 2.08 Å
O ×2 at 0.3809 0.5493 0.3130; neighbours 1 P at 1.55 Å, 2 V at 2.08–2.19 Å
O ×2 at 0.3093 0.3219 0.8723; neighbours 1 P at 1.54 Å, 2 V at 2.14–2.25 Å
O ×2 at 0.5985 0.9449 0.5494; neighbours 1 P at 1.53 Å, 2 V at 2.09–2.12 Å
O ×2 at 0.5863 0.9204 0.2135; neighbours 1 P at 1.53 Å, 2 V at 2.16–2.39 Å
O ×2 at 0.2443 0.0740 0.2402; neighbours 1 P at 1.53 Å, 2 V at 2.08–2.09 Å
O ×2 at 0.5889 0.7413 0.9159; neighbours 1 P at 1.56 Å, 3 V at 2.10–2.51 Å
Volume 146.4 Å³ per formula unit, formation energy -3039 kJ/mol

### NaY2Sn2P3S3O24
Space group P1 (No. 1), 105 atoms in the conventional cell
Cell: a = 8.498 Å, b = 8.517 Å, c = 23.219 Å, α = 89.74 °, β = 89.40 °, γ = 60.25 °
Na: neighbours 5 to 7 O at 2.25–2.94 Å
Y: neighbours 6 to 8 O at 2.13–3.08 Å
Sn: neighbours 6 O at 1.95–2.13 Å
P: neighbours 4 O at 1.50–1.57 Å
S: neighbours 4 O at 1.45–1.50 Å
O: neighbours 0 to 1 P at 1.50–1.57 Å, 0 to 1 Sn at 1.95–2.13 Å, 0 to 1 Na at 2.25–2.94 Å, 0 to 1 S at 1.45–1.50 Å, 0 to 2 Y at 2.13–3.08 Å
Volume 486.4 Å³ per formula unit, formation energy -7987 kJ/mol

---

# Crystal structure (±3 kJ/mol per atom)

K2HgCrF6
Space group Fm-3m (No. 225), 40 atoms in the conventional cell
Cell: a = 8.705 Å
K ×8 at 0.2500 0.7500 0.2500; neighbours 12 F at 3.09 Å
Cr ×4 at 0.0000 0.5000 0.0000; neighbours 6 F at 1.91 Å
Hg ×4 at 0.0000 0.0000 0.0000; neighbours 6 F at 2.45 Å
F ×24 at 0.0000 0.0000 0.7190; neighbours 1 Cr at 1.91 Å, 1 Hg at 2.45 Å, 4 K at 3.09 Å
Volume 164.9 Å³ per formula unit, formation energy -2433 kJ/mol